# Relaxed crystal structure (calculated, machine-learned potential, ±5 kJ/mol per atom)

### RbNa2Si17
Space group Fd-3m (No. 227), 160 atoms in the conventional cell, origin choice 2
Cell: a = 14.713 Å
Rb ×8 at 0.6250 0.1250 0.6250; neighbours 28 Si at 3.93–4.01 Å
Na ×16 at 0.5000 0.2500 0.2500; neighbours 20 Si at 3.19–3.37 Å
Si ×96 at 0.6824 0.3794 0.5676; neighbours 4 Si at 2.37–2.39 Å, 2 Na at 3.37 Å, 2 Rb at 3.93–4.01 Å
Si ×32 at 0.4675 0.2825 0.4675; neighbours 4 Si at 2.36 Å, 3 Na at 3.27 Å, 1 Rb at 4.01 Å
Si ×8 at 0.3750 0.8750 0.8750; neighbours 4 Si at 2.36 Å, 4 Na at 3.19 Å
Volume 398.1 Å³ per formula unit, formation energy -39 kJ/mol